LAu2Ga, L = La, Nd, Sm and Eu, space group Fm-3m (No. 225) (computed, ±5 kJ/mol per atom)

{"compound": "LaAu2Ga", "a (Å)": "7.001", "L–Au distance (Å)": "3.03", "energy of formation (kJ/mol)": "−214"}
{"compound": "NdAu2Ga", "a (Å)": "6.871", "L–Au distance (Å)": "2.98", "energy of formation (kJ/mol)": "−231"}
{"compound": "SmAu2Ga", "a (Å)": "6.820", "L–Au distance (Å)": "2.95", "energy of formation (kJ/mol)": "−236"}
{"compound": "EuAu2Ga", "a (Å)": "6.931", "L–Au distance (Å)": "3.00", "energy of formation (kJ/mol)": "−155"}